Relaxed crystal structure (calculated, from a machine-learned potential, ±0.7 kcal/mol per atom)

Fe2TiO4
Space group Pmc2_1 (No. 26), 28 atoms in the conventional cell
Cell: a = 2.902 Å, b = 9.654 Å, c = 9.808 Å
Ti ×2 at 0.5000 0.6231 0.4294
Ti ×2 at 0.5000 0.3636 0.5732
Fe ×2 at 0.0000 0.3691 0.2480
Fe ×2 at 0.5000 0.8850 0.2697
Fe ×2 at 0.0000 0.1276 0.4213
Fe ×2 at 0.0000 0.8753 0.5724
O ×2 at 0.0000 0.4992 0.5086
O ×2 at 0.5000 0.9820 0.4808
O ×2 at 0.5000 0.5380 0.2520
O ×2 at 0.0000 0.0308 0.2413
O ×2 at 0.5000 0.2773 0.1117
O ×2 at 0.5000 0.7115 0.8896
O ×2 at 0.0000 0.7694 0.1164
O ×2 at 0.0000 0.2423 0.8855
Volume 68.7 Å³ per formula unit, formation energy -345 kcal/mol